Crystal structures (calculated, ±3 kJ/mol per atom)

MgZnRe2O8
Space group C2/m (No. 12), 24 atoms in the conventional cell
Cell: a = 8.822 Å, b = 6.144 Å, c = 5.480 Å, β = 98.31 °
Mg ×2 at 0.0000 0.0000 0.0000; neighbours 6 O at 2.01–2.11 Å
Zn ×2 at 0.0000 0.0000 0.5000; neighbours 6 O at 1.97–2.17 Å
Re ×4 at 0.3765 0.0000 0.8336; neighbours 5 O at 1.79–2.11 Å, 1 Re at 2.63 Å
O ×4 at 0.6161 0.0000 0.8330; neighbours 2 Re at 1.82–2.11 Å
O ×4 at 0.8347 0.0000 0.2163; neighbours 1 Re at 1.84 Å, 1 Zn at 1.97 Å, 1 Mg at 2.01 Å
O ×8 at 0.3978 0.7255 0.7344; neighbours 1 Re at 1.79 Å, 1 Mg at 2.11 Å, 1 Zn at 2.17 Å
Volume 147.0 Å³ per formula unit, formation energy -1993 kJ/mol

MgRhSbO4
Space group P1 (No. 1), 7 atoms in the conventional cell
Cell: a = 3.169 Å, b = 4.976 Å, c = 5.634 Å, α = 89.42 °, β = 84.26 °, γ = 88.18 °
Mg ×1 at 0.0733 0.9907 0.4602; neighbours 6 O at 1.94–2.30 Å
Sb ×1 at 0.8996 0.9834 0.9622; neighbours 3 O at 2.02–2.13 Å
Rh ×1 at 0.5593 0.5062 0.5204; neighbours 6 O at 2.02–2.15 Å
O ×1 at 0.0961 0.3573 0.3400; neighbours 1 Mg at 1.94 Å, 2 Rh at 2.02 Å
O ×1 at 0.5983 0.8287 0.2879; neighbours 2 Mg at 1.99–2.06 Å, 1 Rh at 2.06 Å, 1 Sb at 2.13 Å
O ×1 at 0.5364 0.1441 0.7131; neighbours 1 Sb at 2.04 Å, 1 Rh at 2.09 Å, 2 Mg at 2.23–2.30 Å
O ×1 at 0.0079 0.6897 0.7163; neighbours 1 Sb at 2.02 Å, 1 Mg at 2.07 Å, 2 Rh at 2.12–2.15 Å
Volume 88.3 Å³ per formula unit, formation energy -948 kJ/mol

MgRh2Sb2O8
Space group P1 (No. 1), 13 atoms in the conventional cell
Cell: a = 5.777 Å, b = 5.813 Å, c = 5.856 Å, α = 107.00 °, β = 105.56 °, γ = 115.14 °
Mg ×1 at 0.2323 0.7454 0.9990; neighbours 6 O at 1.99–2.09 Å
Sb ×1 at 0.7391 0.2428 0.5019; neighbours 6 O at 1.96–2.04 Å
Sb ×1 at 0.9591 0.0465 0.0083; neighbours 4 O at 2.01–2.36 Å
Rh ×1 at 0.2519 0.7485 0.5063; neighbours 6 O at 2.00–2.13 Å
Rh ×1 at 0.5110 0.4633 0.0011; neighbours 6 O at 2.05–2.33 Å
O ×1 at 0.6657 0.9206 0.1743; neighbours 2 Sb at 2.04–2.14 Å, 1 Mg at 2.05 Å, 1 Rh at 2.19 Å
O ×1 at 0.2323 0.4770 0.1612; neighbours 1 Sb at 2.03 Å, 1 Mg at 2.05 Å, 2 Rh at 2.09–2.11 Å
O ×1 at 0.8022 0.4893 0.3189; neighbours 1 Sb at 2.00 Å, 2 Rh at 2.06–2.10 Å
O ×1 at 0.3186 0.0235 0.3525; neighbours 1 Sb at 1.97 Å, 1 Mg at 1.99 Å, 1 Rh at 2.00 Å
O ×1 at 0.1743 0.4546 0.6671; neighbours 1 Mg at 2.00 Å, 1 Sb at 2.03 Å, 2 Rh at 2.13–2.33 Å
O ×1 at 0.6810 0.9750 0.6637; neighbours 1 Rh at 2.00 Å, 2 Sb at 2.01 Å
O ×1 at 0.2736 0.0233 0.8297; neighbours 2 Rh at 2.02–2.05 Å, 1 Mg at 2.09 Å, 1 Sb at 2.36 Å
O ×1 at 0.7900 0.5211 0.8280; neighbours 1 Sb at 1.96 Å, 1 Mg at 2.06 Å, 1 Rh at 2.09 Å
Volume 151.7 Å³ per formula unit, formation energy -1697 kJ/mol

MgRhSbO4
Space group Cm (No. 8), 14 atoms in the conventional cell
Cell: a = 9.850 Å, b = 3.137 Å, c = 6.069 Å, β = 113.03 °
Mg ×2 at 0.8283 0.0000 0.7052; neighbours 5 O at 1.98–2.17 Å
Sb ×2 at 0.2396 0.0000 0.1445; neighbours 4 O at 2.03–2.43 Å
Rh ×2 at 0.0455 0.0000 0.4965; neighbours 6 O at 2.00–2.12 Å
O ×2 at 0.9190 0.5000 0.5556; neighbours 2 Rh at 2.12 Å, 2 Mg at 2.17 Å, 1 Sb at 2.43 Å
O ×2 at 0.8800 0.0000 0.1729; neighbours 1 Rh at 2.00 Å, 2 Sb at 2.05 Å
O ×2 at 0.2343 0.0000 0.8059; neighbours 2 Mg at 2.03 Å, 1 Sb at 2.03 Å, 1 Rh at 2.06 Å
O ×2 at 0.1448 0.5000 0.4112; neighbours 1 Mg at 1.98 Å, 2 Rh at 2.02 Å
Volume 86.3 Å³ per formula unit, formation energy -1061 kJ/mol

MgRh2Sb2O8
Space group Cm (No. 8), 26 atoms in the conventional cell
Cell: a = 9.738 Å, b = 6.209 Å, c = 6.851 Å, β = 131.60 °
Mg ×2 at 0.2997 0.0000 0.0369; neighbours 4 O at 1.90–2.11 Å
Sb ×2 at 0.7003 0.0000 0.4626; neighbours 6 O at 1.93–2.09 Å
Sb ×2 at 0.5015 0.5000 0.0725; neighbours 4 O at 1.95–2.42 Å
Rh ×2 at 0.9453 0.5000 0.6740; neighbours 6 O at 1.96–2.56 Å
Rh ×2 at 0.9824 0.0000 0.4562; neighbours 6 O at 2.02–2.16 Å
O ×4 at 0.5025 0.7606 0.2669; neighbours 2 Sb at 2.07–2.09 Å, 1 Mg at 2.11 Å, 1 Rh at 2.16 Å
O ×4 at 0.4380 0.6842 0.6555; neighbours 2 Rh at 1.96–2.04 Å, 1 Sb at 2.09 Å
O ×2 at 0.7599 0.5000 0.7251; neighbours 1 Mg at 1.90 Å, 2 Rh at 2.02–2.05 Å
O ×2 at 0.7671 0.5000 0.2915; neighbours 1 Sb at 1.95 Å, 1 Rh at 1.96 Å, 1 Mg at 1.97 Å
O ×2 at 0.6947 0.0000 0.1728; neighbours 1 Sb at 1.95 Å, 2 Rh at 2.10–2.56 Å
O ×2 at 0.1720 0.5000 0.7161; neighbours 2 Sb at 1.93–2.42 Å, 1 Rh at 2.03 Å
Volume 154.9 Å³ per formula unit, formation energy -1538 kJ/mol

Sr3MgRhO6
Space group C2/c (No. 15), 44 atoms in the conventional cell
Cell: a = 9.097 Å, b = 9.571 Å, c = 6.693 Å, β = 93.68 °
Sr ×8 at 0.6842 0.5680 0.8839; neighbours 8 O at 2.46–2.71 Å
Sr ×4 at 0.0000 0.6160 0.2500; neighbours 8 O at 2.48–2.71 Å
Mg ×4 at 0.5000 0.7462 0.2500; neighbours 6 O at 2.12–2.18 Å
Rh ×4 at 0.7500 0.2500 0.0000; neighbours 6 O at 1.98–2.03 Å
O ×8 at 0.9374 0.8486 0.4605; neighbours 1 Rh at 1.98 Å, 1 Mg at 2.18 Å, 4 Sr at 2.47–2.71 Å
O ×8 at 0.7800 0.8162 0.7885; neighbours 1 Rh at 2.03 Å, 1 Mg at 2.12 Å, 4 Sr at 2.46–2.70 Å
O ×8 at 0.8752 0.5892 0.5907; neighbours 1 Rh at 1.99 Å, 1 Mg at 2.18 Å, 4 Sr at 2.48–2.71 Å
Volume 145.4 Å³ per formula unit, formation energy -2718 kJ/mol